## Relaxed crystal structure (calculated, ±3 kJ/mol per atom)

### Tl2TiNb6O18
Space group P-3m1 (No. 164), 27 atoms in the conventional cell
Cell: a = 7.532 Å, c = 8.179 Å
Ti ×1 at 0.0000 0.0000 0.5000
Nb ×6 at 0.1677 0.3354 0.8477
Tl ×2 at 0.3333 0.6667 0.2820
O ×6 at 0.4495 0.8989 0.8406
O ×6 at 0.1210 0.2419 0.6376
O ×6 at 0.8569 0.7138 0.8981
Volume 401.9 Å³ per formula unit, formation energy -6961 kJ/mol